Crystal structures (calculated, machine-learned potential, ±0.05 eV per atom)

### Mg5Y
Space group Cmmm (No. 65), 12 atoms in the conventional cell
Cell: a = 4.586 Å, b = 13.313 Å, c = 4.775 Å
Y ×2; neighbours 12 Mg at 3.26–3.31 Å, 2 Y at 4.59 Å
Mg ×4; neighbours 10 Mg at 3.18–3.31 Å, 2 Y at 3.26 Å
Mg ×2; neighbours 8 Mg at 3.19–3.34 Å, 4 Y at 3.31 Å
Mg ×4; neighbours 10 Mg at 3.03–3.34 Å, 2 Y at 3.27 Å
Volume 145.7 Å³ per formula unit, formation energy -0.32 eV per formula unit

---

### Mg24Y5
Space group I-43m (No. 217), 58 atoms in the conventional cell
Cell: a = 11.227 Å
Y ×8; neighbours 15 Mg at 3.22–3.63 Å, 1 Y at 3.66 Å
Y ×2; neighbours 12 Mg at 3.46 Å, 4 Y at 3.66 Å
Mg ×24; neighbours 8 Mg at 2.85–3.43 Å, 4 Y at 3.46–3.54 Å
Mg ×24; neighbours 11 Mg at 2.95–3.43 Å, 2 Y at 3.22–3.63 Å
Volume 707.5 Å³ per formula unit, formation energy -1.90 eV per formula unit
Same arrangement of atoms: Mg24Tb5, Mo5Re24, Mg24Ho5, Mg24Er5

---

### Mg15Y
Space group P-6m2 (No. 187), 16 atoms in the conventional cell
Cell: a = 6.489 Å, c = 10.295 Å
Y ×1; neighbours 12 Mg at 3.21–3.25 Å
Mg ×1; neighbours 12 Mg at 3.15–3.24 Å
Mg ×3; neighbours 10 Mg at 3.13–3.35 Å, 2 Y at 3.25 Å
Mg ×3; neighbours 12 Mg at 3.16–3.27 Å
Mg ×6; neighbours 11 Mg at 3.15–3.25 Å, 1 Y at 3.21 Å
Mg ×2; neighbours 12 Mg at 3.16–3.25 Å
Volume 375.5 Å³ per formula unit, formation energy -0.11 eV per formula unit

---

### MgY5
Space group Cm (No. 8), 12 atoms in the conventional cell
Cell: a = 12.776 Å, b = 3.622 Å, c = 8.319 Å, β = 105.09 °
Y ×2; neighbours 2 Mg at 3.38 Å, 11 Y at 3.49–4.71 Å
Y ×2; neighbours 3 Mg at 3.38–3.62 Å, 10 Y at 3.41–4.59 Å
Y ×2; neighbours 2 Mg at 3.40 Å, 12 Y at 3.49–4.71 Å
Y ×2; neighbours 11 Y at 3.45–3.62 Å, 1 Mg at 3.64 Å
Y ×2; neighbours 10 Y at 3.41–3.63 Å, 2 Mg at 3.55 Å
Mg ×2; neighbours 10 Y at 3.38–3.64 Å
Volume 185.9 Å³ per formula unit, formation energy 0.01 eV per formula unit